Crystal structures (calculated, from a machine-learned potential, ±3 kJ/mol per atom)

Rb2NaTlF6
Space group Fm-3m (No. 225), 40 atoms in the conventional cell
Cell: a = 8.718 Å
Rb ×8 at 0.2500 0.2500 0.2500; neighbours 12 F at 3.08 Å
Na ×4 at 0.0000 0.0000 0.0000; neighbours 6 F at 2.23 Å
Tl ×4 at 0.0000 0.5000 0.0000; neighbours 6 F at 2.13 Å
F ×24 at 0.7447 0.0000 0.0000; neighbours 1 Tl at 2.13 Å, 1 Na at 2.23 Å, 4 Rb at 3.08 Å
Volume 165.7 Å³ per formula unit, formation energy −2553 kJ/mol

---

Rb2NaYF6
Space group Fm-3m (No. 225), 40 atoms in the conventional cell
Cell: a = 8.790 Å
Rb ×8 at 0.7500 0.2500 0.2500; neighbours 12 F at 3.11 Å
Na ×4 at 0.5000 0.0000 0.0000; neighbours 6 F at 2.25 Å
Y ×4 at 0.5000 0.0000 0.5000; neighbours 6 F at 2.15 Å
F ×24 at 0.2445 0.0000 0.0000; neighbours 1 Y at 2.15 Å, 1 Na at 2.25 Å, 4 Rb at 3.11 Å
Volume 169.8 Å³ per formula unit, formation energy −3470 kJ/mol

---

Rb2NaYbF6
Space group Fm-3m (No. 225), 40 atoms in the conventional cell
Cell: a = 8.734 Å
Rb ×8 at 0.2500 0.2500 0.2500; neighbours 12 F at 3.09 Å
Na ×4 at 0.5000 0.5000 0.5000; neighbours 6 F at 2.25 Å
Yb ×4 at 0.0000 0.5000 0.5000; neighbours 6 F at 2.12 Å
F ×24 at 0.2429 0.5000 0.5000; neighbours 1 Yb at 2.12 Å, 1 Na at 2.25 Å, 4 Rb at 3.09 Å
Volume 166.6 Å³ per formula unit, formation energy −3399 kJ/mol

---

Na3RhF6
Space group Fm-3m (No. 225), 40 atoms in the conventional cell
Cell: a = 8.151 Å
Na ×8 at 0.2500 0.2500 0.7500; neighbours 12 F at 2.88 Å
Na ×4 at 0.5000 0.5000 0.0000; neighbours 6 F at 2.13 Å
Rh ×4 at 0.5000 0.0000 0.0000; neighbours 6 F at 1.95 Å
F ×24 at 0.5000 0.5000 0.7391; neighbours 1 Rh at 1.95 Å, 5 Na at 2.13–2.88 Å
Volume 135.4 Å³ per formula unit, formation energy −2348 kJ/mol

---

NaSb3F10
Space group P6_3 (No. 173), 28 atoms in the conventional cell
Cell: a = 8.195 Å, c = 7.510 Å
Na ×2 at 0.3333 0.6667 0.1669; neighbours 6 F at 2.30–2.32 Å
Sb ×6 at 0.7777 0.6595 0.2489; neighbours 3 F at 1.93–1.98 Å
F ×2 at 0.6667 0.3333 0.2370
F ×6 at 0.5060 0.5417 0.2836; neighbours 1 Sb at 1.95 Å, 1 Na at 2.30 Å
F ×6 at 0.3957 0.1932 0.4951; neighbours 1 Sb at 1.93 Å, 1 Na at 2.32 Å
F ×6 at 0.2249 0.1157 0.8401; neighbours 1 Sb at 1.98 Å
Volume 218.4 Å³ per formula unit, formation energy −3418 kJ/mol

---

Na3SbF6
Space group P1 (No. 1), 10 atoms in the conventional cell
Cell: a = 5.641 Å, b = 5.953 Å, c = 6.103 Å, α = 115.28 °, β = 115.05 °, γ = 95.10 °
Na ×1 at 0.8157 0.9786 0.4430; neighbours 6 F at 2.19–2.40 Å
Na ×1 at 0.3809 0.5184 0.5883; neighbours 5 F at 2.15–2.34 Å
Na ×1 at 0.6665 0.3472 0.1376; neighbours 5 F at 2.15–2.44 Å
Sb ×1 at 0.0735 0.9007 0.9827; neighbours 5 F at 1.97–2.24 Å
F ×1 at 0.5002 0.1725 0.3365; neighbours 3 Na at 2.22–2.34 Å, 1 Sb at 2.24 Å
F ×1 at 0.6919 0.8785 0.7181; neighbours 1 Sb at 2.02 Å, 2 Na at 2.24–2.33 Å
F ×1 at 0.6606 0.6406 0.0203; neighbours 3 Na at 2.15–2.19 Å
F ×1 at 0.1635 0.1900 0.9233; neighbours 1 Sb at 1.97 Å, 2 Na at 2.36–2.44 Å
F ×1 at 0.0477 0.7030 0.5807; neighbours 1 Sb at 2.15 Å, 3 Na at 2.25–2.41 Å
F ×1 at 0.9993 0.1705 0.2696; neighbours 1 Sb at 2.04 Å, 3 Na at 2.22–2.29 Å
Volume 158.5 Å³ per formula unit, formation energy −2637 kJ/mol

Crystal structures (±0.7 kcal/mol per atom)

### Na3ScF6
Space group Fm-3m (No. 225), 40 atoms in the conventional cell
Cell: a = 8.275 Å
Na ×8 at 0.2500 0.2500 0.2500
Na ×4 at 0.0000 0.0000 0.0000
Sc ×4 at 0.0000 0.5000 0.0000
F ×24 at 0.7401 0.0000 0.0000
Volume 141.6 Å³ per formula unit, formation energy -790 kcal/mol
Same arrangement of atoms: K3PrBr6, Na3RhF6, Sr3MoO6, K3GaI6

---

### Na3ScF6
Space group P2_1/c (No. 14), 20 atoms in the conventional cell
Cell: a = 5.535 Å, b = 5.768 Å, c = 9.683 Å, β = 123.75 °
Na ×4 at 0.7789 0.4430 0.2609
Na ×2 at 0.0000 0.5000 0.0000
Sc ×2 at 0.5000 0.5000 0.5000
F ×4 at 0.7525 0.7857 0.5812
F ×4 at 0.1488 0.6793 0.4464
F ×4 at 0.3974 0.9302 0.7694
Volume 128.5 Å³ per formula unit, formation energy -818 kcal/mol

---

### NaTl2ScF6
Space group Fm-3m (No. 225), 40 atoms in the conventional cell
Cell: a = 8.551 Å
Na ×4 at 0.0000 0.0000 0.5000
Sc ×4 at 0.0000 0.0000 0.0000
Tl ×8 at 0.2500 0.7500 0.7500
F ×24 at 0.7353 0.0000 0.5000
Volume 156.3 Å³ per formula unit, formation energy -704 kcal/mol
Same arrangement of atoms: RbK2NdCl6, RbK2CeI6

---

### Na2SiF6
Space group P321 (No. 150), 27 atoms in the conventional cell
Cell: a = 8.814 Å, c = 4.973 Å
Na ×3 at 0.0000 0.2897 0.0000
Na ×3 at 0.0000 0.6242 0.5000
Si ×2 at 0.6667 0.3333 0.9944
Si ×1 at 0.0000 0.0000 0.5000
F ×6 at 0.7405 0.2272 0.1893
F ×6 at 0.5959 0.4418 0.7991
F ×6 at 0.0851 0.9043 0.3068
Volume 111.5 Å³ per formula unit, formation energy -703 kcal/mol
Same arrangement of atoms: Na2GeF6, Li2SiF6, Na2PtF6

---

### Na2SiF6
Space group P-3m1 (No. 164), 27 atoms in the conventional cell
Cell: a = 9.123 Å, c = 4.455 Å
Na ×6 at 0.3433 0.3433 0.0000
Si ×2 at 0.6667 0.3333 0.4972
Si ×1 at 0.0000 0.0000 0.0000
F ×6 at 0.5789 0.4211 0.7145
F ×6 at 0.7544 0.2456 0.2809
F ×6 at 0.0885 0.9115 0.2115
Volume 107.0 Å³ per formula unit, formation energy -691 kcal/mol
Same arrangement of atoms: Na2GeF6

---

### Na4Sn3F10
Space group C2/c (No. 15), 68 atoms in the conventional cell
Cell: a = 11.945 Å, b = 18.026 Å, c = 5.378 Å, β = 91.47 °
Na ×8 at 0.1726 0.7288 0.7502
Na ×4 at 0.0000 0.6559 0.2500
Na ×4 at 0.0000 0.5472 0.7500
Sn ×8 at 0.7510 0.4189 0.6670
Sn ×4 at 0.0000 0.8426 0.2500
F ×8 at 0.0373 0.2414 0.5168
F ×8 at 0.2333 0.3301 0.6067
F ×8 at 0.1055 0.4512 0.6138
F ×8 at 0.1682 0.1801 0.9373
F ×8 at 0.1224 0.6223 0.5478
Volume 289.4 Å³ per formula unit, formation energy -1052 kcal/mol